## Crystal structures (calculated, ±0.05 eV/atom)

SmRhSb
Space group Pnma (No. 62), 12 atoms in the conventional cell
Cell: a = 7.212 Å, b = 4.566 Å, c = 7.761 Å
Sm ×4 at 0.5111 0.7500 0.7996; neighbours 6 Rh at 3.05–3.35 Å, 6 Sb at 3.16–3.29 Å, 6 Sm at 3.69–4.57 Å
Sb ×4 at 0.6906 0.7500 0.4098; neighbours 4 Rh at 2.65–2.79 Å, 6 Sm at 3.16–3.29 Å
Rh ×4 at 0.8042 0.7500 0.0829; neighbours 4 Sb at 2.65–2.79 Å, 6 Sm at 3.05–3.35 Å
Volume 63.9 Å³ per formula unit, formation energy -1.128 eV/atom

Tb4Rh7Sb6
Space group Im-3m (No. 229), 34 atoms in the conventional cell
Cell: a = 8.679 Å
Tb ×8 at 0.2500 0.2500 0.7500; neighbours 8 Rh at 3.07–3.76 Å, 6 Sb at 3.12 Å, 6 Tb at 4.34 Å
Sb ×12 at 0.5000 0.5000 0.1837; neighbours 5 Rh at 2.69–2.75 Å, 4 Tb at 3.12 Å, 1 Sb at 3.19 Å
Rh ×2 at 0.0000 0.0000 0.0000; neighbours 6 Sb at 2.75 Å, 8 Tb at 3.76 Å
Rh ×12 at 0.0000 0.5000 0.2500; neighbours 4 Sb at 2.69 Å, 4 Rh at 3.07 Å, 4 Tb at 3.07 Å
Volume 326.9 Å³ per formula unit, formation energy -0.979 eV/atom
Same arrangement of atoms: Ti4Co7Ge6, Sc4Co7Ge6, Hf4Co7Ge6, Zr4Co7Ge6

---

## Crystal structure (±0.05 eV per atom)

TbRhSb
Space group Pnma (No. 62), 12 atoms in the conventional cell
Cell: a = 7.097 Å, b = 4.529 Å, c = 7.744 Å
Tb ×4 at 0.5090 0.2500 0.2014
Sb ×4 at 0.1934 0.2500 0.9088
Rh ×4 at 0.1967 0.7500 0.0819
Volume 62.2 Å³ per formula unit, formation energy -3.38 eV per formula unit